Crystal structures (calculated, ±0.7 kcal/mol per atom)

### PbN2F6
Space group Pm (No. 6), 9 atoms in the conventional cell
Cell: a = 6.432 Å, b = 4.270 Å, c = 6.616 Å, β = 115.00 °
Pb ×1 at 0.9611 0.5000 0.8606; neighbours 5 F at 1.95–2.14 Å
N ×1 at 0.6558 0.0000 0.2433; neighbours 1 F at 1.32 Å
N ×1 at 0.3206 0.0000 0.6956; neighbours 1 F at 1.31 Å
F ×1 at 0.6647 0.5000 0.8772; neighbours 1 Pb at 1.96 Å
F ×1 at 0.2411 0.5000 0.1361; neighbours 1 Pb at 1.95 Å
F ×1 at 0.9447 0.5000 0.5593; neighbours 1 Pb at 1.95 Å
F ×1 at 0.8570 0.0000 0.2328; neighbours 1 N at 1.32 Å
F ×1 at 0.3958 0.0000 0.5393; neighbours 1 N at 1.31 Å
F ×1 at 0.9591 0.0000 0.8559; neighbours 2 Pb at 2.14 Å
Volume 164.7 Å³ per formula unit, formation energy -89 kcal/mol

### N2SF6
Space group P-3m1 (No. 164), 9 atoms in the conventional cell
Cell: a = 6.266 Å, c = 4.670 Å
S ×1 at 0.0000 0.0000 0.5000; neighbours 6 F at 1.56 Å
N ×2 at 0.3333 0.6667 0.8443
F ×6 at 0.8828 0.1172 0.6925; neighbours 1 S at 1.56 Å
Volume 158.8 Å³ per formula unit, formation energy -76 kcal/mol


ScN3F6
Space group P1 (No. 1), 10 atoms in the conventional cell
Cell: a = 3.899 Å, b = 6.504 Å, c = 7.983 Å, α = 107.33 °, β = 95.26 °, γ = 107.38 °
Sc ×1 at 0.7539 0.1124 0.9770; neighbours 5 F at 1.84–2.44 Å, 1 N at 2.53 Å
N ×1 at 0.5413 0.0839 0.5263; neighbours 3 F at 1.34–1.43 Å
N ×1 at 0.0952 0.7333 0.1270; neighbours 1 N at 1.10 Å
N ×1 at 0.9893 0.5458 0.0697; neighbours 1 N at 1.10 Å, 1 Sc at 2.53 Å
F ×1 at 0.5797 0.7972 0.8633; neighbours 1 Sc at 1.85 Å
F ×1 at 0.7703 0.2002 0.7005; neighbours 1 N at 1.43 Å, 1 Sc at 2.44 Å
F ×1 at 0.8268 0.1675 0.2203; neighbours 1 Sc at 1.84 Å
F ×1 at 0.2818 0.1794 0.9463; neighbours 2 Sc at 2.02 Å
F ×1 at 0.2521 0.9357 0.5623; neighbours 1 N at 1.36 Å
F ×1 at 0.4096 0.2448 0.5074; neighbours 1 N at 1.34 Å
Volume 180.8 Å³ per formula unit, formation energy -390 kcal/mol

---

ScN3F6
Space group P1 (No. 1), 20 atoms in the conventional cell
Cell: a = 5.985 Å, b = 6.448 Å, c = 8.957 Å, α = 87.71 °, β = 89.94 °, γ = 62.75 °
Sc ×1 at 0.8009 0.5302 0.2909; neighbours 6 F at 1.83–2.55 Å
Sc ×1 at 0.0752 0.9870 0.1966; neighbours 6 F at 1.84–2.46 Å
N ×1 at 0.1337 0.7843 0.5605; neighbours 2 F at 1.32–1.40 Å
N ×1 at 0.6463 0.7376 0.9061; neighbours 3 F at 1.35–1.42 Å
N ×1 at 0.4408 0.2533 0.5385; neighbours 1 N at 1.10 Å
N ×1 at 0.3372 0.4790 0.9883; neighbours 1 N at 1.10 Å
N ×1 at 0.3596 0.3908 0.8829; neighbours 1 N at 1.10 Å
N ×1 at 0.5470 0.0722 0.5052; neighbours 1 N at 1.10 Å
F ×1 at 0.9416 0.7584 0.2523; neighbours 2 Sc at 2.02 Å
F ×1 at 0.4395 0.7596 0.2434; neighbours 2 Sc at 2.02 Å
F ×1 at 0.8002 0.5011 0.4952; neighbours 1 Sc at 1.83 Å
F ×1 at 0.0676 0.0014 0.9913; neighbours 1 Sc at 1.84 Å
F ×1 at 0.6028 0.9277 0.9847; neighbours 1 N at 1.36 Å
F ×1 at 0.8101 0.5554 0.0061; neighbours 1 N at 1.42 Å, 1 Sc at 2.55 Å
F ×1 at 0.7345 0.2587 0.2378; neighbours 2 Sc at 2.04 Å
F ×1 at 0.3022 0.7715 0.6601; neighbours 1 N at 1.32 Å
F ×1 at 0.1404 0.2621 0.2410; neighbours 2 Sc at 2.04 Å
F ×1 at 0.8077 0.7396 0.8020; neighbours 1 N at 1.35 Å
F ×1 at 0.0988 0.9796 0.4712; neighbours 1 N at 1.40 Å, 1 Sc at 2.46 Å
F ×1 at 0.9144 0.2501 0.7457
Volume 153.5 Å³ per formula unit, formation energy -379 kcal/mol